# Crystal structures (computed, ±0.7 kcal/mol per atom)

### Ni2MnFe3P6O24
Space group P1 (No. 1), 36 atoms in the conventional cell
Cell: a = 8.240 Å, b = 8.298 Å, c = 8.352 Å, α = 60.73 °, β = 61.27 °, γ = 61.15 °
Mn ×1 at 0.8573 0.8575 0.8604
Fe ×1 at 0.1443 0.1420 0.1418
Fe ×1 at 0.3555 0.3593 0.3556
Fe ×1 at 0.6406 0.6454 0.6439
Ni ×1 at 0.0016 0.9991 0.0001
Ni ×1 at 0.5027 0.4992 0.4978
P ×1 at 0.4589 0.7497 0.0458
P ×1 at 0.7501 0.0413 0.4606
P ×1 at 0.0400 0.4611 0.7495
P ×1 at 0.9518 0.5445 0.2463
P ×1 at 0.2484 0.9543 0.5475
P ×1 at 0.5488 0.2492 0.9537
O ×1 at 0.5151 0.3055 0.1154
O ×1 at 0.1118 0.5127 0.3090
O ×1 at 0.2593 0.9113 0.0531
O ×1 at 0.3092 0.1142 0.5154
O ×1 at 0.6179 0.8248 0.0028
O ×1 at 0.4465 0.5911 0.2461
O ×1 at 0.9095 0.0485 0.2634
O ×1 at 0.5906 0.2404 0.4493
O ×1 at 0.9968 0.3867 0.1772
O ×1 at 0.2399 0.4501 0.5924
O ×1 at 0.9372 0.7486 0.0810
O ×1 at 0.1873 0.9888 0.3879
O ×1 at 0.8218 0.9912 0.6217
O ×1 at 0.0456 0.2621 0.9098
O ×1 at 0.7513 0.5616 0.4031
O ×1 at 0.9890 0.6204 0.8236
O ×1 at 0.4132 0.7514 0.5666
O ×1 at 0.0859 0.9321 0.7488
O ×1 at 0.5660 0.4159 0.7525
O ×1 at 0.3899 0.1875 0.9835
O ×1 at 0.6714 0.8845 0.5043
O ×1 at 0.7527 0.0864 0.9306
O ×1 at 0.8847 0.5081 0.6672
O ×1 at 0.5071 0.6734 0.8922
Volume 413.4 Å³ per formula unit, formation energy -1734 kcal/mol

### Mn19Fe17O48
Space group P-1 (No. 2), 84 atoms in the conventional cell
Cell: a = 5.979 Å, b = 5.992 Å, c = 29.443 Å, α = 89.02 °, β = 89.34 °, γ = 60.66 °
Mn ×2 at 0.6502 0.1874 0.7726
Mn ×2 at 0.3160 0.3567 0.6674
Mn ×2 at 0.9779 0.5285 0.7511
Mn ×2 at 0.9994 0.4999 0.5637
Mn ×2 at 0.3143 0.8541 0.6039
Mn ×2 at 0.6594 0.1731 0.5829
Mn ×2 at 0.3474 0.3163 0.1651
Mn ×2 at 0.0039 0.4958 0.0608
Mn ×1 at 0.0000 0.0000 0.0000
Mn ×2 at 0.3435 0.8206 0.1057
Fe ×2 at 0.3095 0.8646 0.7286
Fe ×2 at 0.8135 0.8613 0.6670
Fe ×1 at 0.0000 0.0000 0.5000
Fe ×2 at 0.8047 0.3640 0.6668
Fe ×1 at 0.5000 0.5000 0.5000
Fe ×1 at 0.5000 0.0000 0.5000
Fe ×2 at 0.8496 0.8122 0.1663
Fe ×2 at 0.8493 0.3174 0.1663
Fe ×2 at 0.6753 0.1574 0.0830
Fe ×1 at 0.5000 0.5000 0.0000
Fe ×1 at 0.5000 0.0000 0.0000
O ×2 at 0.1236 0.7120 0.7069
O ×2 at 0.9921 0.5223 0.6337
O ×2 at 0.1419 0.2082 0.7044
O ×2 at 0.6531 0.6871 0.7054
O ×2 at 0.8120 0.3153 0.5411
O ×2 at 0.9425 0.0511 0.6262
O ×2 at 0.6358 0.1939 0.7025
O ×2 at 0.4879 0.4949 0.6300
O ×2 at 0.6672 0.1728 0.4645
O ×2 at 0.8218 0.8532 0.5366
O ×2 at 0.3700 0.3115 0.5409
O ×2 at 0.5165 0.0241 0.6243
O ×2 at 0.1795 0.6251 0.2009
O ×2 at 0.1784 0.1715 0.2008
O ×2 at 0.9890 0.4995 0.1283
O ×2 at 0.7089 0.6307 0.2038
O ×2 at 0.8274 0.3046 0.0373
O ×2 at 0.9721 0.0078 0.1259
O ×2 at 0.7060 0.1313 0.2073
O ×2 at 0.5261 0.4475 0.1277
O ×2 at 0.6404 0.1839 0.9627
O ×2 at 0.8254 0.8653 0.0378
O ×2 at 0.3729 0.3092 0.0405
O ×2 at 0.5242 0.0114 0.1282
Volume 919.3 Å³ per formula unit, formation energy -3698 kcal/mol

### Mn13Fe11O32
Space group P-1 (No. 2), 56 atoms in the conventional cell
Cell: a = 5.939 Å, b = 6.024 Å, c = 19.871 Å, α = 83.02 °, β = 89.96 °, γ = 60.71 °
Mn ×2 at 0.0997 0.8051 0.2802
Mn ×2 at 0.7470 0.5040 0.2497
Mn ×2 at 0.1279 0.2398 0.3752
Mn ×2 at 0.1557 0.6800 0.4694
Mn ×2 at 0.4001 0.1936 0.2197
Mn ×2 at 0.3461 0.3083 0.0305
Mn ×1 at 0.0000 0.0000 0.0000
Fe ×2 at 0.6323 0.2388 0.3748
Fe ×2 at 0.6272 0.7430 0.3754
Fe ×1 at 0.5000 0.0000 0.5000
Fe ×2 at 0.1260 0.7491 0.8750
Fe ×2 at 0.1269 0.2484 0.8751
Fe ×2 at 0.6264 0.2494 0.8752
O ×2 at 0.3455 0.8673 0.4382
O ×2 at 0.3223 0.3357 0.4330
O ×2 at 0.9378 0.1388 0.3195
O ×2 at 0.9098 0.6137 0.3112
O ×2 at 0.4791 0.5882 0.3149
O ×2 at 0.2186 0.1055 0.5664
O ×2 at 0.8190 0.3787 0.4269
O ×2 at 0.4361 0.1082 0.3231
O ×2 at 0.3051 0.3925 0.9281
O ×2 at 0.9805 0.5957 0.8141
O ×2 at 0.9474 0.1056 0.8221
O ×2 at 0.2721 0.9011 0.9363
O ×2 at 0.8279 0.9007 0.9363
O ×2 at 0.8209 0.3606 0.9304
O ×2 at 0.4341 0.1362 0.8200
O ×2 at 0.4241 0.5985 0.8135
Volume 614.0 Å³ per formula unit, formation energy -2479 kcal/mol

### Mn5Fe3O16
Space group Cm (No. 8), 48 atoms in the conventional cell
Cell: a = 9.695 Å, b = 5.617 Å, c = 8.638 Å, β = 90.35 °
Mn ×2 at 0.3335 0.0000 0.5145
Mn ×2 at 0.1671 0.0000 0.7889
Mn ×2 at 0.6665 0.0000 0.0146
Mn ×4 at 0.5837 0.2488 0.2888
Fe ×4 at 0.4161 0.2492 0.7899
Fe ×2 at 0.8330 0.0000 0.2902
O ×4 at 0.4165 0.2513 0.4004
O ×2 at 0.4805 0.0000 0.6609
O ×2 at 0.3344 0.0000 0.9008
O ×2 at 0.9981 0.0000 0.6807
O ×2 at 0.9993 0.0000 0.1798
O ×4 at 0.2606 0.2215 0.6593
O ×2 at 0.8334 0.0000 0.8980
O ×2 at 0.1667 0.0000 0.4011
O ×4 at 0.7417 0.2197 0.1592
O ×2 at 0.6672 0.0000 0.4012
O ×4 at 0.5823 0.2504 0.9002
O ×2 at 0.5188 0.0000 0.1580
Volume 235.2 Å³ per formula unit, formation energy -864 kcal/mol

### Mn3FeO8
Space group P6_3mc (No. 186), 24 atoms in the conventional cell
Cell: a = 5.637 Å, c = 8.594 Å
Mn ×6 at 0.1675 0.8325 0.2100
Fe ×2 at 0.3333 0.6667 0.4867
O ×6 at 0.1682 0.8318 0.5997
O ×6 at 0.0408 0.5204 0.3417
O ×2 at 0.3333 0.6667 0.0976
O ×2 at 0.0000 0.0000 0.3192
Volume 118.2 Å³ per formula unit, formation energy -452 kcal/mol

### Mn9Fe4O24
Space group Cm (No. 8), 74 atoms in the conventional cell
Cell: a = 24.927 Å, b = 5.764 Å, c = 5.745 Å, β = 102.88 °
Mn ×2 at 0.6639 0.0000 0.6622
Mn ×2 at 0.6635 0.0000 0.1661
Mn ×4 at 0.5833 0.7489 0.8352
Mn ×2 at 0.5016 0.5000 0.0050
Mn ×2 at 0.5012 0.5000 0.5071
Mn ×4 at 0.9208 0.2517 0.1764
Mn ×2 at 0.8338 0.5000 0.3355
Fe ×4 at 0.7488 0.7367 0.4978
Fe ×2 at 0.8384 0.5000 0.8142
Fe ×2 at 0.7922 0.0000 0.0434
O ×2 at 0.7460 0.0000 0.7364
O ×2 at 0.7444 0.0000 0.2505
O ×4 at 0.6679 0.7875 0.4180
O ×4 at 0.6605 0.7811 0.9107
O ×2 at 0.5871 0.0000 0.6189
O ×2 at 0.5867 0.0000 0.0585
O ×2 at 0.5794 0.5000 0.0505
O ×2 at 0.5793 0.5000 0.6127
O ×4 at 0.5051 0.2816 0.7600
O ×4 at 0.9976 0.2199 0.2533
O ×2 at 0.9241 0.0000 0.9608
O ×2 at 0.9238 0.0000 0.3983
O ×2 at 0.9136 0.5000 0.3828
O ×2 at 0.9183 0.5000 0.9613
O ×4 at 0.8399 0.7387 0.0885
O ×4 at 0.8323 0.2743 0.5559
O ×2 at 0.7571 0.5000 0.7347
O ×2 at 0.7579 0.5000 0.2622
Volume 402.3 Å³ per formula unit, formation energy -1450 kcal/mol